Relaxed crystal structures (calculated, ±1.2 kcal/mol per atom)

### Na10Mg2Si7Ge6S5O48
Space group P1 (No. 1), 234 atoms in the conventional cell
Cell: a = 8.601 Å, b = 14.773 Å, c = 21.601 Å, α = 92.14 °, β = 90.73 °, γ = 90.27 °
Na: neighbours 6 to 8 O at 2.19–3.03 Å
Mg: neighbours 6 O at 1.88–2.25 Å
Si: neighbours 4 O at 1.56–1.70 Å
Ge: neighbours 4 to 6 O at 1.72–2.16 Å
S: neighbours 4 O at 1.43–1.53 Å
O: neighbours 0 to 1 S at 1.43–1.53 Å, 0 to 1 Ge at 1.72–2.16 Å, 0 to 3 Na at 2.19–3.03 Å, 0 to 1 Si at 1.56–1.70 Å, 0 to 1 Mg at 1.88–2.25 Å
Volume 914.2 Å³ per formula unit, formation energy -4091 kcal/mol

### MgSi2
Space group P-1 (No. 2), 24 atoms in the conventional cell
Cell: a = 6.422 Å, b = 7.113 Å, c = 9.846 Å, α = 83.04 °, β = 79.27 °, γ = 79.46 °
Mg ×2 at 0.7891 0.0906 0.7010; neighbours 6 Si at 2.67–2.95 Å, 2 Mg at 3.16–3.40 Å
Mg ×2 at 0.2031 0.5930 0.0197; neighbours 5 Si at 2.70–2.97 Å, 5 Mg at 3.16–3.51 Å
Mg ×2 at 0.4416 0.3126 0.2369; neighbours 7 Si at 2.67–2.90 Å, 4 Mg at 3.15–3.40 Å
Mg ×2 at 0.1869 0.0232 0.8586; neighbours 7 Si at 2.77–3.01 Å, 5 Mg at 3.15–3.51 Å
Si ×2 at 0.6411 0.4193 0.5616; neighbours 3 Si at 2.41–2.55 Å, 2 Mg at 2.67–2.83 Å
Si ×2 at 0.1168 0.2170 0.1113; neighbours 2 Si at 2.40 Å, 6 Mg at 2.70–2.91 Å
Si ×2 at 0.5189 0.8265 0.0112; neighbours 3 Si at 2.41–2.43 Å, 4 Mg at 2.70–2.89 Å
Si ×2 at 0.6871 0.1316 0.4211; neighbours 3 Si at 2.42–2.55 Å, 3 Mg at 2.68–3.01 Å
Si ×2 at 0.3924 0.3653 0.7795; neighbours 3 Si at 2.43–2.46 Å, 4 Mg at 2.67–2.97 Å
Si ×2 at 0.7519 0.7921 0.4986; neighbours 3 Si at 2.40–2.43 Å, 1 Mg at 2.75 Å
Si ×2 at 0.9926 0.2959 0.3460; neighbours 4 Si at 2.40–2.42 Å, 2 Mg at 2.90 Å
Si ×2 at 0.0507 0.3616 0.7011; neighbours 3 Si at 2.40–2.46 Å, 3 Mg at 2.78–2.95 Å
Volume 54.1 Å³ per formula unit, formation energy 12 kcal/mol

### Tb2Pr2O5
Space group P4/mmm (No. 123), 9 atoms in the conventional cell
Cell: a = 3.959 Å, c = 9.559 Å
Tb ×2 at 0.0000 0.0000 0.2477; neighbours 5 O at 2.18–2.41 Å
Pr ×1 at 0.5000 0.5000 0.0000; neighbours 8 O at 2.45 Å
Pr ×1 at 0.5000 0.5000 0.5000; neighbours 4 O at 2.80 Å
O ×4 at 0.0000 0.5000 0.1518; neighbours 2 Tb at 2.18 Å, 2 Pr at 2.45 Å
O ×1 at 0.0000 0.0000 0.5000; neighbours 2 Tb at 2.41 Å, 4 Pr at 2.80 Å
Volume 149.8 Å³ per formula unit, formation energy -662 kcal/mol

### K2C
Space group Fm-3m (No. 225), 12 atoms in the conventional cell
Cell: a = 7.103 Å
K ×8 at 0.2500 0.7500 0.2500; neighbours 4 C at 3.08 Å, 18 K at 3.55–5.02 Å
C ×4 at 0.0000 0.5000 0.0000; neighbours 8 K at 3.08 Å
Volume 89.6 Å³ per formula unit, formation energy 91 kcal/mol